Crystal structures (calculated, from a machine-learned potential, ±5 kJ/mol per atom)

### ScAlCO
Space group R-3m (No. 166), 24 atoms in the conventional cell
Cell: a = 3.260 Å, c = 30.010 Å
Sc ×3 at 0.0000 0.0000 0.0000; neighbours 6 C at 2.38 Å, 6 Al at 2.87 Å, 6 Sc at 3.26 Å
Sc ×3 at 0.3333 0.6667 0.1667; neighbours 6 O at 2.13 Å
Al ×6 at 0.0000 0.0000 0.2609; neighbours 1 O at 1.84 Å, 3 C at 2.01 Å, 3 Sc at 2.87 Å
C ×6 at 0.3333 0.6667 0.0485; neighbours 3 Al at 2.01 Å, 3 Sc at 2.38 Å
O ×6 at 0.6667 0.3333 0.1337; neighbours 1 Al at 1.84 Å, 3 Sc at 2.13 Å
Volume 46.0 Å³ per formula unit, formation energy -770 kJ/mol

### HfTc2Si
Space group Imm2 (No. 44), 8 atoms in the conventional cell
Cell: a = 3.156 Å, b = 8.091 Å, c = 4.828 Å
Hf ×2 at 0.0000 0.0000 0.2304; neighbours 4 Si at 2.71–3.06 Å, 8 Tc at 2.75–3.26 Å, 2 Hf at 3.16 Å
Si ×2 at 0.0000 0.5000 0.1880; neighbours 6 Tc at 2.45–2.95 Å, 4 Hf at 2.71–3.06 Å
Tc ×4 at 0.0000 0.7764 0.7909; neighbours 3 Si at 2.45–2.95 Å, 4 Hf at 2.75–3.26 Å, 7 Tc at 2.92–3.62 Å
Volume 61.6 Å³ per formula unit, formation energy -129 kJ/mol

### CoPNO10
Space group Pmn2_1 (No. 31), 26 atoms in the conventional cell
Cell: a = 6.038 Å, b = 4.751 Å, c = 11.091 Å
Co ×2 at 0.5000 0.6941 0.7749; neighbours 6 O at 1.62–1.95 Å
P ×2 at 0.5000 0.1877 0.5562; neighbours 4 O at 1.46–1.63 Å
N ×2 at 0.5000 0.3923 0.1713; neighbours 1 O at 1.09 Å
O ×4 at 0.8947 0.6172 0.3744; neighbours 1 O at 1.27 Å, 1 Co at 1.95 Å
O ×4 at 0.7662 0.0873 0.2091; neighbours 1 O at 1.44 Å, 1 Co at 1.90 Å
O ×2 at 0.5000 0.2414 0.4265; neighbours 1 P at 1.46 Å
O ×2 at 0.5000 0.5621 0.2368; neighbours 1 N at 1.09 Å
O ×4 at 0.7919 0.0213 0.0828; neighbours 1 O at 1.44 Å, 1 P at 1.63 Å
O ×2 at 0.5000 0.4264 0.6444; neighbours 1 P at 1.50 Å, 1 Co at 1.93 Å
O ×2 at 0.5000 0.8810 0.8969; neighbours 1 Co at 1.62 Å
Volume 159.1 Å³ per formula unit, formation energy -631 kJ/mol

### RuF5
Space group P2_1/c (No. 14), 48 atoms in the conventional cell
Cell: a = 5.359 Å, b = 9.777 Å, c = 12.252 Å, β = 99.44 °
Ru ×4 at 0.9962 0.7443 0.0033; neighbours 6 F at 1.80–2.00 Å
Ru ×4 at 0.3090 0.9984 0.2025; neighbours 6 F at 1.80–2.00 Å
F ×4 at 0.2016 0.9092 0.0559; neighbours 2 Ru at 2.00 Å
F ×4 at 0.0942 0.6670 0.1366; neighbours 1 Ru at 1.80 Å
F ×4 at 0.3925 0.0877 0.3314; neighbours 1 Ru at 1.80 Å
F ×4 at 0.4909 0.8492 0.2493; neighbours 1 Ru at 1.80 Å
F ×4 at 0.8063 0.6006 0.9496; neighbours 1 Ru at 1.80 Å
F ×4 at 0.9044 0.8433 0.8600; neighbours 2 Ru at 1.99 Å
F ×4 at 0.7278 0.8295 0.0487; neighbours 1 Ru at 1.83 Å
F ×4 at 0.5703 0.0753 0.1461; neighbours 1 Ru at 1.82 Å
F ×4 at 0.0240 0.9269 0.2442; neighbours 1 Ru at 1.83 Å
F ×4 at 0.2726 0.6785 0.9515; neighbours 1 Ru at 1.82 Å
Volume 79.2 Å³ per formula unit, formation energy -916 kJ/mol

### Na2PtSe2
Space group Cmc2_1 (No. 36), 20 atoms in the conventional cell
Cell: a = 3.676 Å, b = 10.682 Å, c = 11.219 Å
Na ×4 at 0.5000 0.4377 0.8705; neighbours 5 Se at 2.92–3.04 Å
Na ×4 at 0.0000 0.3258 0.5963; neighbours 6 Se at 2.96–3.30 Å
Pt ×4 at 0.5000 0.1368 0.7517; neighbours 4 Se at 2.47 Å
Se ×4 at 0.0000 0.0507 0.6303; neighbours 2 Pt at 2.47 Å, 5 Na at 2.92–3.05 Å
Se ×4 at 0.0000 0.2227 0.8735; neighbours 2 Pt at 2.47 Å, 6 Na at 2.94–3.30 Å
Volume 110.1 Å³ per formula unit, formation energy -438 kJ/mol

### RhSn4
Space group P3_121 (No. 152), 15 atoms in the conventional cell
Cell: a = 6.740 Å, c = 8.575 Å
Sn ×6 at 0.2359 0.4997 0.9311; neighbours 2 Rh at 2.70–2.72 Å, 7 Sn at 2.97–3.32 Å
Sn ×3 at 0.6308 0.0000 0.8333; neighbours 2 Rh at 2.72 Å, 5 Sn at 2.97–3.19 Å
Sn ×3 at 0.0915 0.0000 0.8333; neighbours 2 Rh at 2.85 Å, 7 Sn at 3.05–3.13 Å
Rh ×3 at 0.3106 0.0000 0.3333; neighbours 8 Sn at 2.70–2.85 Å
Volume 112.4 Å³ per formula unit, formation energy -148 kJ/mol

### FeBP2O11
Space group P1 (No. 1), 90 atoms in the conventional cell
Cell: a = 9.171 Å, b = 9.223 Å, c = 15.151 Å, α = 89.91 °, β = 89.75 °, γ = 60.81 °
Fe: neighbours 6 O at 1.68–2.01 Å
B: neighbours 4 O at 1.45–1.48 Å
P: neighbours 4 O at 1.49–1.60 Å
O: neighbours 0 to 1 P at 1.49–1.60 Å, 0 to 1 Fe at 1.68–2.01 Å, 0 to 1 B at 1.45–1.48 Å, 0 to 1 O at 1.20 Å
Volume 186.5 Å³ per formula unit, formation energy -2300 kJ/mol

### Ga2Fe2S5
Space group P-3m1 (No. 164), 9 atoms in the conventional cell
Cell: a = 3.640 Å, c = 15.004 Å
Ga ×2 at 0.3333 0.6667 0.3280; neighbours 4 S at 2.19–2.33 Å
Fe ×2 at 0.3333 0.6667 0.9027; neighbours 6 S at 2.46–2.56 Å
S ×1 at 0.0000 0.0000 0.0000; neighbours 6 Fe at 2.56 Å
S ×2 at 0.3333 0.6667 0.1820; neighbours 1 Ga at 2.19 Å, 3 Fe at 2.46 Å
S ×2 at 0.3333 0.6667 0.6050; neighbours 3 Ga at 2.33 Å
Volume 172.2 Å³ per formula unit, formation energy -603 kJ/mol